Crystal structure (computed, from a machine-learned potential, ±0.03 eV per atom)

Li3SbS3
Space group R-3 (No. 148), 42 atoms in the conventional cell
Cell: a = 7.072 Å, c = 19.942 Å
Li ×18 at 0.9814 0.6958 0.3807
Sb ×6 at 0.6667 0.3333 0.5252
S ×18 at 0.3550 0.9757 0.4096
Volume 144.0 Å³ per formula unit, formation energy -7.32 eV per formula unit

* * *

Crystal structure (±0.03 eV/atom)

### Li5SbS4
Space group P4_2/nmc (No. 137), 80 atoms in the conventional cell, origin choice 2
Cell: a = 16.107 Å, c = 5.894 Å
Li ×8 at 0.9854 0.0146 0.2500
Li ×16 at 0.1079 0.3618 0.8318
Li ×8 at 0.1206 0.6206 0.2500
Li ×4 at 0.2500 0.2500 0.3694
Li ×2 at 0.2500 0.7500 0.7500
Li ×2 at 0.2500 0.7500 0.2500
Sb ×8 at 0.0234 0.7500 0.6917
S ×16 at 0.0108 0.1149 0.5362
S ×8 at 0.1257 0.2500 0.1215
S ×8 at 0.1265 0.7500 0.0268
Volume 191.1 Å³ per formula unit, formation energy −1.106 eV/atom